## Crystal structures (calculated, from a machine-learned potential, ±0.05 eV per atom)

### Fe3O2F4
Space group C2 (No. 5), 36 atoms in the conventional cell
Cell: a = 9.142 Å, b = 6.422 Å, c = 7.470 Å, β = 114.10 °
Fe ×4 at 0.1560 0.5171 0.6578
Fe ×4 at 0.8340 0.4796 0.8345
Fe ×2 at 0.0000 0.0203 0.0000
Fe ×2 at 0.0000 0.0148 0.5000
O ×4 at 0.1693 0.1827 0.1669
O ×2 at 0.0000 0.7139 0.5000
O ×2 at 0.0000 0.3073 0.5000
F ×4 at 0.8356 0.7925 0.8376
F ×4 at 0.4070 0.4979 0.2044
F ×4 at 0.7282 0.5033 0.5272
F ×4 at 0.0685 0.4985 0.8626
Volume 100.1 Å³ per formula unit, formation energy -19.71 eV per formula unit

---

### NaLiH4C2O5
Space group P-1 (No. 2), 52 atoms in the conventional cell
Cell: a = 6.933 Å, b = 8.132 Å, c = 10.204 Å, α = 110.40 °, β = 97.45 °, γ = 91.51 °
Na ×2 at 0.4066 0.1386 0.6451
Na ×2 at 0.9048 0.1464 0.6499
Li ×2 at 0.2157 0.4309 0.8585
Li ×2 at 0.6814 0.8698 0.7948
H ×2 at 0.5475 0.4729 0.8317
H ×2 at 0.4368 0.5553 0.7298
H ×2 at 0.8714 0.4649 0.8363
H ×2 at 0.9332 0.5665 0.7417
H ×2 at 0.0281 0.3824 0.4991
H ×2 at 0.3255 0.5843 0.4840
H ×2 at 0.1470 0.9698 0.8720
H ×2 at 0.6876 0.2038 0.0233
C ×2 at 0.0932 0.2649 0.4344
C ×2 at 0.3797 0.7177 0.5574
C ×2 at 0.2055 0.1083 0.9097
C ×2 at 0.7030 0.2404 0.9309
O ×2 at 0.1288 0.1505 0.4886
O ×2 at 0.1237 0.2591 0.3144
O ×2 at 0.3710 0.8391 0.5082
O ×2 at 0.4442 0.7340 0.6823
O ×2 at 0.1881 0.1818 0.8181
O ×2 at 0.2812 0.1790 0.0352
O ×2 at 0.6877 0.1191 0.8124
O ×2 at 0.7334 0.4018 0.9526
O ×2 at 0.4318 0.4547 0.7622
O ×2 at 0.9608 0.4649 0.7700
Volume 133.3 Å³ per formula unit, formation energy -17.94 eV per formula unit

---

### MgCr2O5
Space group Cmcm (No. 63), 32 atoms in the conventional cell
Cell: a = 3.835 Å, b = 9.699 Å, c = 10.504 Å
Mg ×4 at 0.0000 0.3871 0.7500
Cr ×8 at 0.5000 0.2077 0.5944
O ×4 at 0.0000 0.1917 0.2500
O ×8 at 0.5000 0.2499 0.0800
O ×8 at 0.5000 0.0413 0.6236
Volume 97.7 Å³ per formula unit, formation energy -17.17 eV per formula unit

---

### MnIn2Te4
Space group I-4 (No. 82), 14 atoms in the conventional cell
Cell: a = 6.188 Å, c = 12.351 Å
Mn ×2 at 0.0000 0.0000 0.5000
In ×2 at 0.5000 0.0000 0.7500
In ×2 at 0.5000 0.5000 0.5000
Te ×8 at 0.7772 0.7270 0.6359
Volume 236.4 Å³ per formula unit, formation energy -3.29 eV per formula unit

---

## Crystal structure (±3 kJ/mol per atom)

### C2TeN4Se2Br2
Space group P-1 (No. 2), 22 atoms in the conventional cell
Cell: a = 6.365 Å, b = 6.862 Å, c = 10.838 Å, α = 97.78 °, β = 99.28 °, γ = 92.01 °
Te ×2 at 0.1749 0.7129 0.1452
C ×2 at 0.9150 0.1725 0.0948
C ×2 at 0.6067 0.6408 0.3510
Se ×2 at 0.0962 0.9767 0.3345
Se ×2 at 0.4874 0.9784 0.2856
Br ×2 at 0.7574 0.6431 0.0576
Br ×2 at 0.1674 0.7200 0.4598
N ×2 at 0.7836 0.1396 0.9903
N ×2 at 0.0265 0.1979 0.1950
N ×2 at 0.5902 0.4698 0.3208
N ×2 at 0.6338 0.8342 0.3875
Volume 231.1 Å³ per formula unit, formation energy 581 kJ/mol